Crystal structures (calculated, ±0.7 kcal/mol per atom)

### Na3YInP3O12
Space group P1 (No. 1), 80 atoms in the conventional cell
Cell: a = 9.020 Å, b = 9.056 Å, c = 12.863 Å, α = 89.89 °, β = 89.46 °, γ = 89.90 °
Na: neighbours 6 to 8 O at 2.31–3.04 Å
Y: neighbours 6 O at 2.14–2.30 Å
In: neighbours 6 O at 2.05–2.21 Å
P: neighbours 4 O at 1.52–1.55 Å
O: neighbours 1 P at 1.52–1.55 Å, 0 to 1 In at 2.05–2.21 Å, 0 to 3 Na at 2.31–3.04 Å, 0 to 1 Y at 2.14–2.30 Å
Volume 262.7 Å³ per formula unit, formation energy -1264 kcal/mol

---

### Na2InZrP3O12
Space group Cc (No. 9), 76 atoms in the conventional cell
Cell: a = 15.405 Å, b = 8.849 Å, c = 9.001 Å, β = 124.34 °
Na ×4 at 0.0042 0.6034 0.7522; neighbours 8 O at 2.40–2.77 Å
Na ×4 at 0.7504 0.7478 0.4878; neighbours 6 O at 2.40–2.69 Å
Zr ×4 at 0.8958 0.7563 0.9408; neighbours 6 O at 2.01–2.14 Å
In ×4 at 0.1013 0.2443 0.0539; neighbours 6 O at 2.05–2.15 Å
P ×4 at 0.1420 0.3950 0.7347; neighbours 4 O at 1.52–1.55 Å
P ×4 at 0.0021 0.9493 0.7552; neighbours 4 O at 1.50–1.55 Å
P ×4 at 0.8563 0.3943 0.7654; neighbours 4 O at 1.51–1.55 Å
O ×4 at 0.1223 0.3639 0.8789; neighbours 1 P at 1.52 Å, 1 In at 2.07 Å, 1 Na at 2.60 Å
O ×4 at 0.0601 0.0393 0.9263; neighbours 1 P at 1.50 Å, 1 In at 2.05 Å
O ×4 at 0.9506 0.3432 0.9477; neighbours 1 P at 1.52 Å, 1 In at 2.14 Å, 1 Na at 2.42 Å
O ×4 at 0.8734 0.6469 0.1161; neighbours 1 P at 1.55 Å, 1 Zr at 2.04 Å, 1 Na at 2.77 Å
O ×4 at 0.9460 0.9464 0.0891; neighbours 1 P at 1.54 Å, 1 Zr at 2.01 Å
O ×4 at 0.0469 0.6620 0.0519; neighbours 1 P at 1.55 Å, 1 Zr at 2.12 Å, 1 Na at 2.45 Å
O ×4 at 0.7585 0.6755 0.2361; neighbours 1 P at 1.51 Å, 1 In at 2.11 Å, 1 Na at 2.43 Å
O ×4 at 0.0790 0.1582 0.2533; neighbours 1 P at 1.53 Å, 1 In at 2.15 Å, 2 Na at 2.40 Å
O ×4 at 0.1544 0.4343 0.2340; neighbours 1 P at 1.52 Å, 1 In at 2.15 Å, 2 Na at 2.43–2.51 Å
O ×4 at 0.2403 0.3154 0.7693; neighbours 1 P at 1.53 Å, 1 Zr at 2.06 Å, 1 Na at 2.69 Å
O ×4 at 0.9160 0.8505 0.7461; neighbours 1 P at 1.55 Å, 1 Zr at 2.12 Å, 2 Na at 2.46–2.56 Å
O ×4 at 0.8503 0.5688 0.7612; neighbours 1 P at 1.55 Å, 1 Zr at 2.14 Å, 2 Na at 2.44–2.58 Å
Volume 253.3 Å³ per formula unit, formation energy -1194 kcal/mol

---

### Na3InZr3P6O24
Space group P1 (No. 1), 111 atoms in the conventional cell
Cell: a = 8.823 Å, b = 8.860 Å, c = 22.497 Å, α = 90.02 °, β = 90.08 °, γ = 119.85 °
Na: neighbours 5 to 8 O at 2.31–3.04 Å
Zr: neighbours 6 O at 2.01–2.14 Å
In: neighbours 6 O at 2.05–2.20 Å
P: neighbours 4 O at 1.50–1.55 Å
O: neighbours 1 P at 1.50–1.55 Å, 0 to 1 In at 2.05–2.20 Å, 0 to 2 Na at 2.31–3.04 Å, 0 to 1 Zr at 2.01–2.14 Å
Volume 508.4 Å³ per formula unit, formation energy -2457 kcal/mol

---

### NaPrInSbO6
Space group F-43m (No. 216), 40 atoms in the conventional cell
Cell: a = 8.004 Å
Na ×4 at 0.2500 0.2500 0.2500; neighbours 12 O at 2.83 Å
Pr ×4 at 0.2500 0.7500 0.2500; neighbours 12 O at 2.83 Å
In ×4 at 0.5000 0.5000 0.0000; neighbours 6 O at 2.07 Å
Sb ×4 at 0.5000 0.0000 0.0000; neighbours 6 O at 1.93 Å
O ×24 at 0.2585 0.0000 0.0000; neighbours 1 Sb at 1.93 Å, 1 In at 2.07 Å, 2 Na at 2.83 Å, 2 Pr at 2.83 Å
Volume 128.2 Å³ per formula unit, formation energy -509 kcal/mol

---

### Rb2Na3InO4
Space group Pnnm (No. 58), 40 atoms in the conventional cell
Cell: a = 9.553 Å, b = 9.741 Å, c = 7.404 Å
Rb ×4 at 0.7328 0.7585 0.0000; neighbours 6 O at 3.01–3.17 Å
Rb ×4 at 0.5000 0.0000 0.7450; neighbours 6 O at 2.91–2.99 Å
Na ×8 at 0.9814 0.8531 0.7510; neighbours 4 O at 2.32–2.39 Å
Na ×4 at 0.7359 0.4185 0.0000; neighbours 4 O at 2.23–2.40 Å
In ×4 at 0.2767 0.3722 0.5000; neighbours 4 O at 2.06–2.09 Å
O ×4 at 0.0821 0.2757 0.5000; neighbours 1 In at 2.08 Å, 3 Na at 2.32–2.40 Å, 3 Rb at 2.99–3.01 Å
O ×8 at 0.8065 0.0178 0.7655; neighbours 1 In at 2.06 Å, 3 Na at 2.23–2.39 Å, 3 Rb at 2.94–3.14 Å
O ×4 at 0.9370 0.2744 0.0000; neighbours 1 In at 2.09 Å, 3 Na at 2.36–2.38 Å, 3 Rb at 2.91–3.17 Å
Volume 172.2 Å³ per formula unit, formation energy -371 kcal/mol

---

### Na6Sc4In4Si3S9O48
Space group P1 (No. 1), 222 atoms in the conventional cell
Cell: a = 8.771 Å, b = 15.223 Å, c = 22.395 Å, α = 89.29 °, β = 89.85 °, γ = 89.97 °
Na: neighbours 6 to 8 O at 2.26–3.03 Å
Sc: neighbours 6 O at 1.87–2.30 Å
In: neighbours 6 O at 1.96–2.38 Å
Si: neighbours 4 O at 1.60–1.64 Å
S: neighbours 4 O at 1.44–1.49 Å
O: neighbours 0 to 1 Si at 1.60–1.64 Å, 0 to 1 Sc at 1.87–2.30 Å, 0 to 2 Na at 2.26–3.03 Å, 0 to 1 S at 1.44–1.49 Å, 0 to 1 In at 1.96–2.38 Å
Volume 996.6 Å³ per formula unit, formation energy -3871 kcal/mol